## Relaxed crystal structure (calculated, ±3 kJ/mol per atom)

### LaFe12O19
Space group P6_3/mmc (No. 194), 64 atoms in the conventional cell
Cell: a = 5.869 Å, c = 22.635 Å
La ×2 at 0.3333 0.6667 0.7500; neighbours 12 O at 2.65–2.94 Å
Fe ×12 at 0.8328 0.6656 0.1093; neighbours 6 O at 1.95–2.07 Å
Fe ×4 at 0.6667 0.3333 0.9722; neighbours 4 O at 1.87–1.90 Å
Fe ×4 at 0.3333 0.6667 0.1898; neighbours 6 O at 1.96–2.05 Å
Fe ×2 at 0.0000 0.0000 0.7500; neighbours 5 O at 1.85–2.16 Å
Fe ×2 at 0.0000 0.0000 0.0000; neighbours 6 O at 2.08 Å
O ×12 at 0.0219 0.5110 0.6561; neighbours 3 Fe at 1.95 Å, 1 La at 2.65 Å
O ×12 at 0.6788 0.8394 0.0569; neighbours 4 Fe at 1.87–2.08 Å
O ×6 at 0.8178 0.1822 0.7500; neighbours 3 Fe at 1.85–2.05 Å, 2 La at 2.94 Å
O ×4 at 0.0000 0.0000 0.3454; neighbours 4 Fe at 1.99–2.16 Å
O ×4 at 0.6667 0.3333 0.0561; neighbours 4 Fe at 1.90–2.07 Å
Volume 337.7 Å³ per formula unit, formation energy -5754 kJ/mol

---

## Relaxed crystal structures (±1.2 kcal/mol per atom)

### U
Space group P4_2nm (No. 102), 30 atoms in the conventional cell
Cell: a = 10.533 Å, c = 5.690 Å
U ×2 at 0.0000 0.0000 0.2723; neighbours 18 U at 2.79–4.63 Å
U ×4 at 0.8922 0.8922 0.7880; neighbours 16 U at 2.73–4.81 Å
U ×4 at 0.6628 0.6628 0.0152; neighbours 15 U at 2.61–4.85 Å
U ×4 at 0.3014 0.3014 0.4644; neighbours 18 U at 2.61–4.81 Å
U ×8 at 0.7776 0.4403 0.7518; neighbours 19 U at 2.63–4.85 Å
U ×8 at 0.9501 0.6399 0.8164; neighbours 19 U at 2.63–4.69 Å
Volume 21.0 Å³ per formula unit, formation energy 2 kcal/mol

### AgFeS2
Space group I-42d (No. 122), 16 atoms in the conventional cell
Cell: a = 5.642 Å, c = 10.419 Å
Fe ×4 at 0.0000 0.5000 0.7500; neighbours 4 S at 2.25 Å
Ag ×4 at 0.5000 0.5000 0.5000; neighbours 4 S at 2.53 Å
S ×8 at 0.2500 0.2087 0.3750; neighbours 2 Fe at 2.25 Å, 2 Ag at 2.53 Å
Volume 82.9 Å³ per formula unit, formation energy -31 kcal/mol
Same arrangement of atoms: CuBS2, ZnGeP2, MnSiP2, CdSiP2

### Ho3Ru4Ni2
Space group P-1 (No. 2), 18 atoms in the conventional cell
Cell: a = 5.200 Å, b = 5.203 Å, c = 12.705 Å, α = 89.87 °, β = 88.57 °, γ = 60.28 °
Ho ×2 at 0.6624 0.6635 0.7937; neighbours 4 Ni at 2.98–3.08 Å, 8 Ru at 3.02–3.10 Å, 4 Ho at 3.17–3.20 Å
Ho ×2 at 0.0097 0.9970 0.1247; neighbours 5 Ni at 2.97–3.11 Å, 7 Ru at 3.02–3.06 Å, 4 Ho at 3.17–3.19 Å
Ho ×2 at 0.3362 0.3301 0.4584; neighbours 3 Ni at 3.03–3.08 Å, 9 Ru at 3.03–3.10 Å, 4 Ho at 3.18–3.20 Å
Ni ×1 at 0.5000 0.0000 0.0000; neighbours 4 Ru at 2.59–2.61 Å, 2 Ni at 2.60 Å, 6 Ho at 2.97–3.11 Å
Ni ×2 at 0.8374 0.3319 0.3327; neighbours 6 Ru at 2.60–2.63 Å, 6 Ho at 3.03–3.08 Å
Ni ×1 at 0.5000 0.5000 0.0000; neighbours 4 Ru at 2.59 Å, 2 Ni at 2.60 Å, 6 Ho at 2.98–3.11 Å
Ru ×2 at 0.8359 0.8322 0.3320; neighbours 4 Ru at 2.59–2.62 Å, 2 Ni at 2.60 Å, 6 Ho at 3.02–3.10 Å
Ru ×2 at 0.6755 0.6626 0.1635; neighbours 3 Ru at 2.51–2.62 Å, 3 Ni at 2.59–2.63 Å, 6 Ho at 3.03–3.09 Å
Ru ×1 at 0.0000 0.0000 0.5000; neighbours 4 Ru at 2.59–2.62 Å, 2 Ni at 2.61 Å, 6 Ho at 3.03–3.07 Å
Ru ×1 at 0.0000 0.5000 0.0000; neighbours 2 Ru at 2.51 Å, 4 Ni at 2.60 Å, 6 Ho at 3.04–3.07 Å
Ru ×2 at 0.3373 0.8331 0.3319; neighbours 4 Ru at 2.59–2.61 Å, 2 Ni at 2.61 Å, 6 Ho at 3.04–3.08 Å
Volume 149.2 Å³ per formula unit, formation energy -73 kcal/mol